# Lowest-energy products of mixtures of solids, 0 K (computed)

TaBr5 + ZrBr4: no products of lower energy found
PrI3 + 3 Na → Pr + 3 NaI   −2.85 ± 0.14 eV
OsTe2 + Li2Te: no products of lower energy found
3 FeBr2 + 2 La → 3 Fe + 2 LaBr3   −11.07 ± 0.2 eV